Relaxed crystal structure (computed, ±4 kJ/mol per atom)

KThP3O10
Space group P2_12_12_1 (No. 19), 60 atoms in the conventional cell
Cell: a = 8.205 Å, b = 9.997 Å, c = 10.104 Å
K ×4 at 0.3419 0.5130 0.9182
Th ×4 at 0.8869 0.5021 0.0988
P ×4 at 0.2279 0.7504 0.1321
P ×4 at 0.7984 0.7339 0.3735
P ×4 at 0.4766 0.1207 0.2422
O ×4 at 0.6285 0.7500 0.2925
O ×4 at 0.1030 0.1324 0.2032
O ×4 at 0.6206 0.8638 0.9092
O ×4 at 0.4080 0.0567 0.3641
O ×4 at 0.6471 0.6402 0.7901
O ×4 at 0.7521 0.6850 0.5100
O ×4 at 0.4872 0.0330 0.1225
O ×4 at 0.8681 0.8729 0.3734
O ×4 at 0.1710 0.2022 0.5169
O ×4 at 0.8497 0.8209 0.7625
Volume 207.2 Å³ per formula unit, formation energy -4260 kJ/mol

Relaxed crystal structures (±0.7 kcal/mol per atom)

KTi2P3O12
Space group R-3c (No. 167), 108 atoms in the conventional cell
Cell: a = 8.365 Å, c = 22.997 Å
K ×6 at 0.3333 0.6667 0.6667; neighbours 12 O at 2.73–3.42 Å
Ti ×12 at 0.3333 0.6667 0.5172; neighbours 6 O at 1.92–1.94 Å
P ×18 at 0.6158 0.6667 0.4167; neighbours 4 O at 1.52 Å
O ×36 at 0.1248 0.5118 0.3639; neighbours 1 P at 1.53 Å, 1 Ti at 1.92 Å, 1 K at 3.42 Å
O ×36 at 0.8639 0.3638 0.4314; neighbours 1 P at 1.52 Å, 1 Ti at 1.94 Å, 1 K at 2.73 Å
Volume 232.3 Å³ per formula unit, formation energy -1181 kcal/mol
Same arrangement of atoms: CsZr2P3O12, RbZr2As3O12, RbTi2P3O12

---

K7Ti8P12O48
Space group R3 (No. 146), 225 atoms in the conventional cell
Cell: a = 13.927 Å, c = 16.952 Å
K ×3 at 0.3333 0.6667 0.3805; neighbours 9 O at 2.83–3.03 Å
K ×9 at 0.6951 0.8922 0.0981; neighbours 11 O at 2.75–3.52 Å
K ×9 at 0.5450 0.5885 0.0216; neighbours 15 O at 2.83–3.55 Å
Ti ×3 at 0.3333 0.6667 0.8049; neighbours 6 O at 1.91–1.97 Å
Ti ×9 at 0.0709 0.6431 0.2864; neighbours 6 O at 1.97–2.06 Å
Ti ×3 at 0.3333 0.6667 0.0814; neighbours 6 O at 1.90–1.96 Å
Ti ×9 at 0.8899 0.2843 0.1951; neighbours 6 O at 1.89–1.95 Å
P ×9 at 0.5123 0.6710 0.2140; neighbours 4 O at 1.51–1.55 Å
P ×9 at 0.6257 0.1063 0.1480; neighbours 4 O at 1.52 Å
P ×9 at 0.5913 0.4946 0.3686; neighbours 4 O at 1.51–1.54 Å
P ×9 at 0.1957 0.7166 0.9367; neighbours 4 O at 1.51–1.54 Å
O ×9 at 0.8135 0.5484 0.1883; neighbours 1 P at 1.53 Å, 1 Ti at 1.89 Å
O ×9 at 0.5900 0.7539 0.9069; neighbours 1 P at 1.53 Å, 1 Ti at 1.94 Å, 1 K at 2.83 Å
O ×9 at 0.7600 0.6708 0.0915; neighbours 1 P at 1.54 Å, 1 Ti at 1.93 Å, 1 K at 2.87 Å
O ×9 at 0.4312 0.6401 0.1438; neighbours 1 P at 1.55 Å, 1 Ti at 1.90 Å, 1 K at 2.91 Å
O ×9 at 0.4537 0.5978 0.2843; neighbours 1 P at 1.51 Å, 1 Ti at 2.06 Å, 2 K at 2.83–3.43 Å
O ×9 at 0.5845 0.9892 0.1784; neighbours 1 P at 1.52 Å, 1 Ti at 1.98 Å, 2 K at 2.85–3.46 Å
O ×9 at 0.4803 0.4074 0.3364; neighbours 1 P at 1.51 Å, 1 Ti at 2.06 Å, 1 K at 2.75 Å
O ×9 at 0.2100 0.6457 0.8735; neighbours 1 P at 1.54 Å, 1 Ti at 1.97 Å, 2 K at 2.86–3.55 Å
O ×9 at 0.6076 0.6545 0.1838; neighbours 1 P at 1.54 Å, 1 Ti at 1.95 Å, 3 K at 2.89–3.36 Å
O ×9 at 0.5411 0.1442 0.1620; neighbours 1 P at 1.53 Å, 1 Ti at 1.94 Å, 2 K at 3.03–3.32 Å
O ×9 at 0.6737 0.5688 0.3052; neighbours 1 P at 1.53 Å, 1 Ti at 1.95 Å, 2 K at 2.96–3.16 Å
O ×9 at 0.2580 0.7219 0.0129; neighbours 1 P at 1.54 Å, 1 Ti at 1.96 Å, 3 K at 2.88–3.41 Å
O ×9 at 0.1345 0.6932 0.3920; neighbours 1 P at 1.53 Å, 1 Ti at 1.97 Å, 3 K at 2.88–3.52 Å
O ×9 at 0.8940 0.8755 0.0789; neighbours 1 P at 1.54 Å, 1 Ti at 1.91 Å, 1 K at 2.91 Å
O ×9 at 0.5648 0.7926 0.2355; neighbours 1 P at 1.52 Å, 1 Ti at 2.04 Å, 2 K at 2.85–2.89 Å
O ×9 at 0.5911 0.9253 0.9580; neighbours 1 P at 1.51 Å, 1 Ti at 2.05 Å, 3 K at 2.94–3.52 Å
Volume 949.2 Å³ per formula unit, formation energy -4909 kcal/mol

---

KTiP2O7
Space group P2_1/c (No. 14), 44 atoms in the conventional cell
Cell: a = 7.331 Å, b = 10.272 Å, c = 8.165 Å, β = 106.42 °
K ×4 at 0.6774 0.1773 0.0551; neighbours 10 O at 2.71–3.32 Å
Ti ×4 at 0.2664 0.1003 0.2387; neighbours 6 O at 1.94–2.08 Å
P ×4 at 0.3636 0.4027 0.1722; neighbours 4 O at 1.50–1.60 Å
P ×4 at 0.0522 0.3583 0.3084; neighbours 4 O at 1.51–1.61 Å
O ×4 at 0.3546 0.4091 0.9863; neighbours 1 P at 1.50 Å, 1 Ti at 1.94 Å, 1 K at 3.29 Å
O ×4 at 0.4217 0.2686 0.2465; neighbours 1 P at 1.52 Å, 1 Ti at 2.06 Å, 2 K at 2.74–2.91 Å
O ×4 at 0.5116 0.0067 0.2218; neighbours 1 P at 1.51 Å, 1 Ti at 2.08 Å, 2 K at 2.71–2.97 Å
O ×4 at 0.1521 0.4316 0.1823; neighbours 2 P at 1.60 Å, 1 K at 3.32 Å
O ×4 at 0.0409 0.2849 0.7625; neighbours 1 P at 1.52 Å, 1 Ti at 2.08 Å, 1 K at 2.75 Å
O ×4 at 0.1442 0.5839 0.7265; neighbours 1 P at 1.51 Å, 1 Ti at 2.08 Å, 2 K at 3.10 Å
O ×4 at 0.1782 0.3885 0.4866; neighbours 1 P at 1.52 Å, 1 Ti at 1.98 Å, 1 K at 3.20 Å
Volume 147.4 Å³ per formula unit, formation energy -706 kcal/mol